## Crystal structures (computed, ±3 kJ/mol per atom)

MgPr2S4
Space group P-1 (No. 2), 28 atoms in the conventional cell
Cell: a = 6.685 Å, b = 10.008 Å, c = 10.929 Å, α = 66.03 °, β = 86.70 °, γ = 79.76 °
Pr ×2 at 0.2041 0.3556 0.2908; neighbours 6 S at 2.76–2.90 Å
Pr ×2 at 0.7697 0.8988 0.9504; neighbours 7 S at 2.77–3.16 Å
Pr ×2 at 0.2664 0.9216 0.6478; neighbours 7 S at 2.81–3.10 Å
Pr ×2 at 0.2120 0.3523 0.6713; neighbours 7 S at 2.81–3.17 Å
Mg ×2 at 0.2615 0.8081 0.3436; neighbours 5 S at 2.40–2.74 Å
Mg ×2 at 0.7422 0.4734 0.0664; neighbours 5 S at 2.49–2.62 Å
S ×2 at 0.0167 0.6244 0.0741; neighbours 2 Mg at 2.51–2.60 Å, 3 Pr at 2.78–3.17 Å
S ×2 at 0.9204 0.9298 0.1833; neighbours 1 Mg at 2.74 Å, 4 Pr at 2.87–2.94 Å
S ×2 at 0.4241 0.1872 0.5280; neighbours 1 Mg at 2.61 Å, 4 Pr at 2.78–3.10 Å
S ×2 at 0.2171 0.6315 0.6857; neighbours 1 Mg at 2.49 Å, 3 Pr at 2.80–2.87 Å
S ×2 at 0.2081 0.5583 0.4034; neighbours 1 Mg at 2.40 Å, 3 Pr at 2.77–2.85 Å
S ×2 at 0.1585 0.0571 0.3513; neighbours 1 Mg at 2.50 Å, 4 Pr at 2.81–3.16 Å
S ×2 at 0.5310 0.1777 0.8546; neighbours 1 Mg at 2.47 Å, 3 Pr at 2.77–2.82 Å
S ×2 at 0.5263 0.7020 0.8900; neighbours 2 Mg at 2.57–2.62 Å, 3 Pr at 2.76–3.05 Å
Volume 164.4 Å³ per formula unit, formation energy -1398 kJ/mol

Li9Co5Mn2O16
Space group Cm (No. 8), 64 atoms in the conventional cell
Cell: a = 37.648 Å, b = 2.830 Å, c = 4.924 Å, β = 93.02 °
Li ×2 at 0.5704 0.5000 0.7194; neighbours 6 O at 1.92–2.46 Å
Li ×2 at 0.6821 0.0000 0.5609; neighbours 6 O at 1.92–2.28 Å
Li ×2 at 0.8116 0.5000 0.4340; neighbours 6 O at 1.99–2.14 Å
Li ×2 at 0.9344 0.0000 0.3155; neighbours 6 O at 2.05–2.14 Å
Li ×2 at 0.5672 0.0000 0.2042; neighbours 6 O at 1.88–2.30 Å
Li ×2 at 0.6820 0.5000 0.0429; neighbours 6 O at 2.01–2.12 Å
Li ×2 at 0.8119 0.0000 0.9237; neighbours 6 O at 2.10–2.15 Å
Li ×2 at 0.9339 0.5000 0.8103; neighbours 6 O at 2.04–2.15 Å
Li ×2 at 0.6244 0.0000 0.8840; neighbours 6 O at 1.97–2.06 Å
Mn ×2 at 0.9987 0.0000 0.0054; neighbours 6 O at 1.90–1.95 Å
Mn ×2 at 0.7492 0.0000 0.2381; neighbours 6 O at 1.87–1.94 Å
Co ×2 at 0.7485 0.5000 0.7390; neighbours 6 O at 2.01–2.07 Å
Co ×2 at 0.8742 0.0000 0.6220; neighbours 6 O at 1.92–1.93 Å
Co ×2 at 0.9982 0.5000 0.5050; neighbours 6 O at 1.91–1.94 Å
Co ×2 at 0.6241 0.5000 0.3816; neighbours 6 O at 1.82–1.93 Å
Co ×2 at 0.8744 0.5000 0.1222; neighbours 6 O at 1.91–1.93 Å
O ×2 at 0.5255 0.0000 0.8471; neighbours 2 Mn at 1.93 Å, 1 Co at 1.93 Å, 3 Li at 2.30–2.32 Å
O ×2 at 0.6530 0.5000 0.6887; neighbours 1 Co at 1.82 Å, 5 Li at 1.92–2.05 Å
O ×2 at 0.7791 0.0000 0.5660; neighbours 1 Mn at 1.92 Å, 3 Li at 2.00–2.10 Å, 2 Co at 2.04 Å
O ×2 at 0.9014 0.5000 0.4666; neighbours 3 Co at 1.93 Å, 3 Li at 2.04 Å
O ×2 at 0.5242 0.5000 0.3478; neighbours 1 Mn at 1.90 Å, 2 Co at 1.91 Å, 3 Li at 2.29–2.46 Å
O ×2 at 0.6513 0.0000 0.2370; neighbours 2 Co at 1.91 Å, 4 Li at 1.92–2.09 Å
O ×2 at 0.7787 0.5000 0.1039; neighbours 2 Mn at 1.94 Å, 3 Li at 1.99–2.11 Å, 1 Co at 2.07 Å
O ×2 at 0.9015 0.0000 0.9655; neighbours 3 Co at 1.93 Å, 3 Li at 2.04–2.07 Å
O ×2 at 0.5961 0.0000 0.5284; neighbours 4 Li at 1.88–2.00 Å, 2 Co at 1.93 Å
O ×2 at 0.7212 0.5000 0.3694; neighbours 2 Mn at 1.90 Å, 1 Co at 2.04 Å, 3 Li at 2.12–2.28 Å
O ×2 at 0.8480 0.0000 0.2776; neighbours 3 Co at 1.91 Å, 3 Li at 2.14 Å
O ×2 at 0.9703 0.5000 0.1612; neighbours 1 Co at 1.94 Å, 2 Mn at 1.95 Å, 3 Li at 2.12–2.15 Å
O ×2 at 0.5946 0.5000 0.0717; neighbours 1 Co at 1.84 Å, 5 Li at 1.89–2.06 Å
O ×2 at 0.7199 0.0000 0.9181; neighbours 1 Mn at 1.87 Å, 2 Co at 2.01 Å, 3 Li at 2.12–2.20 Å
O ×2 at 0.8477 0.5000 0.7793; neighbours 3 Co at 1.92 Å, 3 Li at 2.10–2.12 Å
O ×2 at 0.9709 0.0000 0.6633; neighbours 2 Co at 1.94 Å, 1 Mn at 1.94 Å, 3 Li at 2.14 Å
Volume 261.9 Å³ per formula unit, formation energy -5629 kJ/mol

SrCa2Sc6O12
Space group P-3 (No. 147), 21 atoms in the conventional cell
Cell: a = 9.611 Å, c = 3.155 Å
Sr ×1 at 0.0000 0.0000 0.5000; neighbours 6 O at 2.63 Å
Ca ×2 at 0.3333 0.6667 0.7486; neighbours 9 O at 2.36–3.09 Å
Sc ×6 at 0.3478 0.3504 0.7545; neighbours 6 O at 2.08–2.18 Å
O ×6 at 0.5249 0.1274 0.7499; neighbours 3 Sc at 2.12–2.18 Å, 2 Ca at 2.36 Å
O ×6 at 0.1901 0.8922 0.7466; neighbours 3 Sc at 2.08–2.10 Å, 1 Sr at 2.63 Å, 1 Ca at 3.09 Å
Volume 252.3 Å³ per formula unit, formation energy -7625 kJ/mol

LiSnPO4
Space group P2_1 (No. 4), 28 atoms in the conventional cell
Cell: a = 5.159 Å, b = 9.997 Å, c = 7.358 Å, β = 95.32 °
Li ×2 at 0.0755 0.8844 0.7795; neighbours 4 O at 1.83–2.25 Å
Li ×2 at 0.3584 0.7072 0.2789; neighbours 4 O at 1.96–2.09 Å
Sn ×2 at 0.6376 0.9646 0.0112; neighbours 4 O at 2.23–2.48 Å
Sn ×2 at 0.8470 0.5654 0.5661; neighbours 4 O at 2.11–2.71 Å
P ×2 at 0.5501 0.8242 0.5770; neighbours 4 O at 1.51–1.56 Å
P ×2 at 0.8797 0.6576 0.0287; neighbours 4 O at 1.53–1.57 Å
O ×2 at 0.4444 0.8805 0.7529; neighbours 1 P at 1.56 Å, 1 Li at 1.93 Å, 1 Sn at 2.23 Å
O ×2 at 0.4051 0.8923 0.4088; neighbours 1 P at 1.54 Å, 1 Li at 2.09 Å, 1 Sn at 2.18 Å
O ×2 at 0.8429 0.8363 0.5871; neighbours 1 P at 1.51 Å, 1 Li at 1.83 Å, 1 Sn at 2.71 Å
O ×2 at 0.9651 0.8014 0.9946; neighbours 1 P at 1.53 Å, 1 Li at 1.92 Å, 1 Sn at 2.36 Å
O ×2 at 0.4815 0.6737 0.5482; neighbours 1 P at 1.56 Å, 1 Li at 2.05 Å, 1 Sn at 2.17 Å
O ×2 at 0.6246 0.6551 0.1185; neighbours 1 P at 1.53 Å, 1 Li at 1.96 Å, 1 Sn at 2.48 Å
O ×2 at 0.8510 0.5746 0.8527; neighbours 1 P at 1.53 Å, 1 Sn at 2.11 Å
O ×2 at 0.0976 0.5827 0.1519; neighbours 1 P at 1.57 Å, 2 Li at 2.00–2.25 Å, 1 Sn at 2.24 Å
Volume 94.5 Å³ per formula unit, formation energy -1536 kJ/mol


## Crystal structure (±0.7 kcal/mol per atom)

Li6V3P8O29
Space group P1 (No. 1), 92 atoms in the conventional cell
Cell: a = 9.543 Å, b = 9.599 Å, c = 13.798 Å, α = 88.68 °, β = 88.48 °, γ = 60.37 °
Li: neighbours 4 O at 1.82–2.26 Å
V: neighbours 6 O at 1.75–2.06 Å
P: neighbours 4 O at 1.47–1.62 Å
O: neighbours 1 to 2 P at 1.47–1.62 Å, 0 to 3 Li at 1.82–2.26 Å, 0 to 1 V at 1.75–2.06 Å
Volume 549.1 Å³ per formula unit, formation energy -2689 kcal/mol